# Relaxed crystal structures (calculated, from a machine-learned potential, ±0.03 eV per atom)

Na4In3TaP6O24
Space group P1 (No. 1), 114 atoms in the conventional cell
Cell: a = 8.821 Å, b = 8.840 Å, c = 22.159 Å, α = 90.09 °, β = 90.08 °, γ = 119.92 °
Na: neighbours 5 to 9 O at 2.31–3.02 Å
Ta: neighbours 6 O at 1.93–2.01 Å
In: neighbours 6 O at 2.02–2.26 Å
P: neighbours 4 O at 1.49–1.58 Å
O: neighbours 1 P at 1.49–1.58 Å, 0 to 1 In at 2.02–2.26 Å, 0 to 3 Na at 2.31–3.02 Å, 0 to 1 Ta at 1.93–2.01 Å
Volume 499.2 Å³ per formula unit, formation energy -95.83 eV per formula unit

---

Li6V3P8O29
Space group P1 (No. 1), 92 atoms in the conventional cell
Cell: a = 9.611 Å, b = 9.615 Å, c = 13.878 Å, α = 88.26 °, β = 88.50 °, γ = 60.24 °
Li: neighbours 3 to 4 O at 1.81–2.35 Å
V: neighbours 6 O at 1.76–2.03 Å
P: neighbours 4 O at 1.46–1.61 Å
O: neighbours 1 to 2 P at 1.46–1.61 Å, 0 to 3 Li at 1.81–2.35 Å, 0 to 1 V at 1.76–2.03 Å
Volume 556.4 Å³ per formula unit, formation energy -116.39 eV per formula unit

---

SmPO4
Space group P2_1/c (No. 14), 24 atoms in the conventional cell
Cell: a = 6.338 Å, b = 6.873 Å, c = 8.015 Å, β = 126.18 °
Sm ×4; neighbours 10 O at 2.39–3.18 Å
P ×4; neighbours 4 O at 1.53–1.55 Å
O ×4; neighbours 1 P at 1.53 Å, 2 Sm at 2.39–2.45 Å
O ×4; neighbours 1 P at 1.53 Å, 3 Sm at 2.39–3.18 Å
O ×4; neighbours 1 P at 1.53 Å, 2 Sm at 2.40–2.45 Å
O ×4; neighbours 1 P at 1.55 Å, 3 Sm at 2.48–2.77 Å
Volume 70.5 Å³ per formula unit, formation energy -20.19 eV per formula unit

---

# Relaxed crystal structure

### Rb2AgGaBr6
Space group Fm-3m (No. 225), 40 atoms in the conventional cell
Cell: a = 10.596 Å
Rb ×8 at 0.2500 0.7500 0.7500; neighbours 12 Br at 3.75 Å
Ga ×4 at 0.5000 0.5000 0.5000; neighbours 6 Br at 2.52 Å
Ag ×4 at 0.0000 0.5000 0.5000; neighbours 6 Br at 2.78 Å
Br ×24 at 0.7377 0.5000 0.5000; neighbours 1 Ga at 2.52 Å, 1 Ag at 2.78 Å, 4 Rb at 3.75 Å
Volume 297.4 Å³ per formula unit, formation energy -12.71 eV per formula unit
Same arrangement of atoms: Cs2CuMoCl6, Cs2CuMoI6, Cs2LiCeI6, K2CuTbCl6